# Crystal structures (calculated, from a machine-learned potential, ±1.2 kcal/mol per atom)

### CuAl4InS8
Space group R3m (No. 160), 42 atoms in the conventional cell
Cell: a = 7.085 Å, c = 17.589 Å
Al ×3 at 0.0000 0.0000 0.6246; neighbours 4 S at 2.29–2.33 Å
Al ×9 at 0.9812 0.4906 0.4981; neighbours 6 S at 2.35–2.52 Å
In ×3 at 0.6667 0.3333 0.3386; neighbours 6 S at 2.51–2.59 Å
Cu ×3 at 0.0000 0.0000 0.3735; neighbours 4 S at 2.29 Å
S ×9 at 0.3420 0.1710 0.4250; neighbours 1 Cu at 2.29 Å, 2 Al at 2.35 Å, 1 In at 2.51 Å
S ×3 at 0.6667 0.3333 0.5761; neighbours 1 Cu at 2.30 Å, 3 Al at 2.37 Å
S ×9 at 0.6535 0.8268 0.5758; neighbours 3 Al at 2.29–2.48 Å, 1 In at 2.59 Å
S ×3 at 0.3333 0.6667 0.4238; neighbours 4 Al at 2.33–2.52 Å
Volume 254.9 Å³ per formula unit, formation energy -364 kcal/mol
Same arrangement of atoms: ZnNiFe4O8, CdNiFe4O8, ZnCoFe4O8, AgAl4InS8

---

### Fe3C10SO10
Space group P2_1/c (No. 14), 96 atoms in the conventional cell
Cell: a = 8.650 Å, b = 9.995 Å, c = 17.500 Å, β = 112.01 °
Fe ×4 at 0.6027 0.3298 0.8349; neighbours 4 C at 1.79–2.02 Å, 1 S at 2.20 Å, 2 Fe at 2.58–2.59 Å
Fe ×4 at 0.0980 0.7345 0.5971; neighbours 4 C at 1.79–2.06 Å, 1 S at 2.21 Å, 2 Fe at 2.56–2.59 Å
Fe ×4 at 0.2860 0.7501 0.5141; neighbours 4 C at 1.79–2.05 Å, 1 S at 2.22 Å, 2 Fe at 2.56–2.58 Å
C ×4 at 0.5216 0.1859 0.4869; neighbours 1 O at 1.14 Å, 1 Fe at 1.79 Å
C ×4 at 0.9766 0.8214 0.6464; neighbours 1 O at 1.14 Å, 1 Fe at 1.81 Å
C ×4 at 0.3089 0.5844 0.4798; neighbours 1 O at 1.14 Å, 1 Fe at 1.80 Å
C ×4 at 0.5827 0.7396 0.7271; neighbours 1 O at 1.14 Å, 1 Fe at 1.80 Å
C ×4 at 0.6642 0.3649 0.7498; neighbours 1 O at 1.14 Å, 1 Fe at 1.79 Å
C ×4 at 0.5206 0.9776 0.6687; neighbours 1 O at 1.14 Å, 1 Fe at 1.81 Å
C ×4 at 0.9319 0.7122 0.4990; neighbours 1 O at 1.14 Å, 1 Fe at 1.79 Å
C ×4 at 0.8475 0.2987 0.0896; neighbours 1 O at 1.14 Å, 1 Fe at 1.81 Å
C ×4 at 0.0634 0.9227 0.1384; neighbours 1 O at 1.14 Å, 1 Fe at 1.80 Å
C ×4 at 0.3256 0.6444 0.6202; neighbours 1 O at 1.19 Å, 3 Fe at 2.02–2.06 Å
S ×4 at 0.8099 0.4223 0.9368; neighbours 3 Fe at 2.20–2.22 Å
O ×4 at 0.2977 0.6140 0.3047; neighbours 1 C at 1.14 Å
O ×4 at 0.3994 0.3542 0.9890; neighbours 1 C at 1.14 Å
O ×4 at 0.9595 0.5219 0.3355; neighbours 1 C at 1.14 Å
O ×4 at 0.9277 0.3306 0.1549; neighbours 1 C at 1.14 Å
O ×4 at 0.8926 0.6272 0.1743; neighbours 1 C at 1.14 Å
O ×4 at 0.7002 0.8176 0.2652; neighbours 1 C at 1.14 Å
O ×4 at 0.6816 0.5220 0.5416; neighbours 1 C at 1.14 Å
O ×4 at 0.1763 0.2015 0.0630; neighbours 1 C at 1.14 Å
O ×4 at 0.6223 0.0355 0.8569; neighbours 1 C at 1.19 Å
O ×4 at 0.4032 0.5719 0.8283; neighbours 1 C at 1.14 Å
Volume 350.7 Å³ per formula unit, formation energy -408 kcal/mol

---

### CuN2Br2
Space group C2/m (No. 12), 10 atoms in the conventional cell
Cell: a = 7.037 Å, b = 8.071 Å, c = 3.864 Å, β = 92.30 °
Cu ×2 at 0.0000 0.0000 0.0000; neighbours 2 N at 1.94 Å, 4 Br at 2.30–3.04 Å
Br ×4 at 0.2575 0.0000 0.3855; neighbours 2 Cu at 2.30–3.04 Å
N ×4 at 0.5000 0.2596 0.0000; neighbours 1 Cu at 1.94 Å
Volume 109.6 Å³ per formula unit, formation energy 200 kcal/mol

---

### Zr2ZnCd
Space group Cmmm (No. 65), 8 atoms in the conventional cell
Cell: a = 6.192 Å, b = 8.069 Å, c = 3.166 Å
Zr ×4 at 0.2500 0.2500 0.5000; neighbours 4 Cd at 3.00 Å, 4 Zn at 3.00 Å, 6 Zr at 3.10–4.03 Å
Zn ×2 at 0.5000 0.0000 0.0000; neighbours 8 Zr at 3.00 Å, 2 Cd at 3.10 Å
Cd ×2 at 0.0000 0.0000 0.0000; neighbours 8 Zr at 3.00 Å, 2 Zn at 3.10 Å, 2 Cd at 3.17 Å
Volume 79.1 Å³ per formula unit, formation energy -16 kcal/mol

---

### MnSe3O8
Space group P2_1/c (No. 14), 48 atoms in the conventional cell
Cell: a = 7.030 Å, b = 12.469 Å, c = 9.923 Å, β = 132.65 °
Mn ×4 at 0.6145 0.8280 0.4286; neighbours 6 O at 1.84–1.95 Å
Se ×4 at 0.1467 0.6933 0.0385; neighbours 3 O at 1.67–1.79 Å
Se ×4 at 0.4859 0.8654 0.0499; neighbours 3 O at 1.69–1.78 Å
Se ×4 at 0.8292 0.9876 0.7513; neighbours 3 O at 1.63–1.76 Å
O ×4 at 0.9051 0.7473 0.5056; neighbours 1 Se at 1.67 Å, 1 Mn at 1.91 Å
O ×4 at 0.4076 0.7082 0.2633; neighbours 1 Se at 1.68 Å, 1 Mn at 1.95 Å
O ×4 at 0.5923 0.9059 0.2535; neighbours 1 Se at 1.69 Å, 1 Mn at 1.90 Å
O ×4 at 0.6564 0.7496 0.6130; neighbours 1 Se at 1.69 Å, 1 Mn at 1.91 Å
O ×4 at 0.1606 0.4336 0.9078; neighbours 1 Se at 1.76 Å, 1 Mn at 1.84 Å
O ×4 at 0.6696 0.1063 0.6291; neighbours 1 Se at 1.75 Å, 1 Mn at 1.85 Å
O ×4 at 0.8717 0.5292 0.5973; neighbours 1 Se at 1.63 Å
O ×4 at 0.8175 0.3069 0.5525; neighbours 2 Se at 1.78 Å
Volume 159.9 Å³ per formula unit, formation energy -293 kcal/mol

---

### Ni
Space group P6/mmm (No. 191), 1 atoms in the conventional cell
Cell: a = 2.395 Å, c = 2.328 Å
Ni ×1 at 0.0000 0.0000 0.0000; neighbours 8 Ni at 2.33–2.39 Å
Volume 11.6 Å³ per formula unit, formation energy 10 kcal/mol
Same arrangement of atoms: Mg, Si, Ba, Hg

---

### MgIn6WO12
Space group P1 (No. 1), 20 atoms in the conventional cell
Cell: a = 6.260 Å, b = 6.283 Å, c = 6.305 Å, α = 91.07 °, β = 91.29 °, γ = 90.92 °
Mg ×1 at 0.2246 0.2307 0.2308; neighbours 6 O at 2.09–2.14 Å
In ×1 at 0.7273 0.4018 0.9051; neighbours 6 O at 2.13–2.20 Å
In ×1 at 0.4055 0.9050 0.7213; neighbours 6 O at 2.12–2.25 Å
In ×1 at 0.9010 0.7269 0.4105; neighbours 6 O at 2.12–2.22 Å
In ×1 at 0.4235 0.6734 0.1787; neighbours 6 O at 2.08–2.60 Å
In ×1 at 0.6760 0.1826 0.4305; neighbours 6 O at 2.10–2.49 Å
In ×1 at 0.1801 0.4351 0.6791; neighbours 6 O at 2.10–2.42 Å
W ×1 at 0.9609 0.9541 0.9652; neighbours 6 O at 1.95–2.13 Å
O ×1 at 0.3503 0.1832 0.5432; neighbours 3 In at 2.10–2.17 Å, 1 Mg at 2.13 Å
O ×1 at 0.1753 0.5395 0.3485; neighbours 3 In at 2.08–2.20 Å, 1 Mg at 2.09 Å
O ×1 at 0.5403 0.3487 0.1772; neighbours 3 In at 2.10–2.18 Å, 1 Mg at 2.14 Å
O ×1 at 0.5808 0.8362 0.4310; neighbours 4 In at 2.09–2.25 Å
O ×1 at 0.8329 0.4394 0.5874; neighbours 4 In at 2.10–2.24 Å
O ×1 at 0.4424 0.5901 0.8397; neighbours 4 In at 2.12–2.20 Å
O ×1 at 0.8203 0.6974 0.0668; neighbours 1 W at 1.95 Å, 3 In at 2.17–2.60 Å
O ×1 at 0.9439 0.0514 0.2834; neighbours 1 W at 2.09 Å, 2 In at 2.11–2.22 Å, 1 Mg at 2.11 Å
O ×1 at 0.2757 0.9477 0.0485; neighbours 1 W at 2.03 Å, 1 Mg at 2.13 Å, 2 In at 2.14–2.25 Å
O ×1 at 0.0525 0.2808 0.9442; neighbours 2 In at 2.11–2.19 Å, 1 Mg at 2.11 Å, 1 W at 2.13 Å
O ×1 at 0.0731 0.8027 0.6964; neighbours 1 W at 2.07 Å, 3 In at 2.12–2.42 Å
O ×1 at 0.7052 0.0649 0.8042; neighbours 1 W at 2.02 Å, 3 In at 2.16–2.49 Å
Volume 247.8 Å³ per formula unit, formation energy -892 kcal/mol

---

### Mo3N2O11
Space group P2_1 (No. 4), 32 atoms in the conventional cell
Cell: a = 5.710 Å, b = 8.397 Å, c = 7.644 Å, β = 98.05 °
Mo ×2 at 0.7756 0.5357 0.7630; neighbours 6 O at 1.76–2.19 Å, 1 N at 2.11 Å
Mo ×2 at 0.1430 0.4291 0.2294; neighbours 6 O at 1.76–2.23 Å
Mo ×2 at 0.2147 0.2617 0.6695; neighbours 2 N at 1.74–1.94 Å, 4 O at 1.97–2.18 Å
N ×2 at 0.5813 0.6067 0.3086; neighbours 1 O at 1.24 Å, 1 Mo at 1.74 Å
N ×2 at 0.4362 0.4376 0.6862; neighbours 1 O at 1.29 Å, 2 Mo at 1.94–2.11 Å
O ×2 at 0.4398 0.5890 0.6556; neighbours 1 N at 1.29 Å, 1 Mo at 2.03 Å
O ×2 at 0.4921 0.4715 0.3096; neighbours 1 N at 1.24 Å, 1 Mo at 2.03 Å
O ×2 at 0.2982 0.2405 0.0760; neighbours 1 O at 1.45 Å, 2 Mo at 2.19–2.23 Å
O ×2 at 0.1704 0.2490 0.3817; neighbours 3 Mo at 1.90–2.18 Å
O ×2 at 0.9022 0.4097 0.6182; neighbours 2 Mo at 1.76–2.16 Å
O ×2 at 0.0658 0.5845 0.3640; neighbours 2 Mo at 1.76–2.17 Å
O ×2 at 0.7005 0.4002 0.9556; neighbours 1 O at 1.35 Å, 1 Mo at 1.96 Å
O ×2 at 0.2389 0.5398 0.0278; neighbours 1 O at 1.38 Å, 1 Mo at 1.94 Å
O ×2 at 0.0720 0.5913 0.8915; neighbours 1 O at 1.38 Å, 1 Mo at 1.89 Å
O ×2 at 0.8542 0.3996 0.1070; neighbours 1 O at 1.35 Å, 1 Mo at 1.80 Å
O ×2 at 0.1380 0.2543 0.9122; neighbours 1 O at 1.45 Å, 1 Mo at 1.97 Å
Volume 181.5 Å³ per formula unit, formation energy -280 kcal/mol